Relaxed crystal structures (calculated, from a machine-learned potential, ±1.2 kcal/mol per atom)

SrHg3
Space group Cmcm (No. 63), 16 atoms in the conventional cell
Cell: a = 6.817 Å, b = 11.927 Å, c = 5.078 Å
Sr ×4; neighbours 12 Hg at 3.30–3.45 Å, 6 Sr at 4.66–4.78 Å
Hg ×8; neighbours 6 Hg at 3.13–3.23 Å, 4 Sr at 3.30–3.45 Å
Hg ×4; neighbours 6 Hg at 3.14–3.18 Å, 4 Sr at 3.30–3.41 Å
Volume 103.2 Å³ per formula unit, formation energy -45 kcal/mol

---

Ba3Fe3Se7
Space group P6_3mc (No. 186), 26 atoms in the conventional cell
Cell: a = 10.830 Å, c = 7.301 Å
Ba ×6; neighbours 8 Se at 3.16–3.77 Å
Fe ×6; neighbours 4 Se at 2.32–2.45 Å
Se ×6; neighbours 1 Fe at 2.32 Å, 3 Ba at 3.16–3.20 Å
Se ×6; neighbours 2 Fe at 2.42 Å, 4 Ba at 3.43–3.77 Å
Se ×2; neighbours 3 Fe at 2.45 Å, 3 Ba at 3.37 Å
Volume 370.8 Å³ per formula unit, formation energy -388 kcal/mol

---

NaTmCl4
Space group P2/c (No. 13), 12 atoms in the conventional cell
Cell: a = 6.260 Å, b = 7.532 Å, c = 6.713 Å, β = 92.11 °
Na ×2; neighbours 6 Cl at 2.72–2.84 Å
Tm ×2; neighbours 6 Cl at 2.52–2.70 Å
Cl ×4; neighbours 1 Tm at 2.52 Å, 2 Na at 2.72–2.78 Å
Cl ×4; neighbours 2 Tm at 2.64–2.70 Å, 1 Na at 2.84 Å
Volume 158.2 Å³ per formula unit, formation energy -340 kcal/mol

Relaxed crystal structure (±0.03 eV/atom)

### Sc2Ge2O7
Space group Fd-3m (No. 227), 88 atoms in the conventional cell, origin choice 2
Cell: a = 9.561 Å
Sc ×16 at 0.0000 0.0000 0.5000
Ge ×16 at 0.7500 0.5000 0.2500
O ×8 at 0.1250 0.1250 0.6250
O ×48 at 0.1680 0.8750 0.3750
Volume 109.3 Å³ per formula unit, formation energy -2.939 eV/atom